Relaxed crystal structures (computed, machine-learned potential, ±1.2 kcal/mol per atom)

### FeSbTe
Space group P2/m (No. 10), 6 atoms in the conventional cell
Cell: a = 5.482 Å, b = 3.550 Å, c = 6.360 Å, β = 91.46 °
Fe ×1 at 0.5000 0.5000 0.0000; neighbours 4 Te at 2.53 Å, 2 Sb at 2.55 Å
Fe ×1 at 0.0000 0.0000 0.5000; neighbours 2 Te at 2.52 Å, 4 Sb at 2.60 Å
Sb ×2 at 0.2998 0.5000 0.3577; neighbours 3 Fe at 2.55–2.60 Å, 1 Sb at 2.81 Å
Te ×2 at 0.7893 0.0000 0.1433; neighbours 3 Fe at 2.52 Å, 1 Te at 2.98 Å
Volume 61.9 Å³ per formula unit, formation energy −9 kcal/mol

### Ba5Ce4YO15
Space group P1 (No. 1), 50 atoms in the conventional cell
Cell: a = 6.172 Å, b = 10.700 Å, c = 13.823 Å, α = 74.77 °, β = 77.44 °, γ = 73.84 °
Ba ×1 at 0.2915 0.3568 0.5498; neighbours 12 O at 2.66–3.53 Å
Ba ×1 at 0.4938 0.7528 0.7471; neighbours 12 O at 2.66–3.60 Å
Ba ×1 at 0.6902 0.1551 0.9572; neighbours 12 O at 2.72–3.51 Å
Ba ×1 at 0.8929 0.5508 0.1529; neighbours 12 O at 2.67–3.60 Å
Ba ×1 at 0.0921 0.9543 0.3520; neighbours 12 O at 2.66–3.58 Å
Ba ×1 at 0.5095 0.2441 0.2462; neighbours 12 O at 2.67–3.52 Å
Ba ×1 at 0.7075 0.6489 0.4491; neighbours 12 O at 2.66–3.62 Å
Ba ×1 at 0.9103 0.0429 0.6450; neighbours 12 O at 2.72–3.51 Å
Ba ×1 at 0.1075 0.4455 0.8484; neighbours 12 O at 2.68–3.56 Å
Ba ×1 at 0.3047 0.8490 0.0519; neighbours 12 O at 2.63–3.60 Å
Ce ×1 at 0.2983 0.6006 0.3017; neighbours 6 O at 2.19–2.26 Å
Ce ×1 at 0.5024 0.9977 0.5008; neighbours 6 O at 2.20–2.27 Å
Ce ×1 at 0.6986 0.4030 0.6989; neighbours 6 O at 2.16–2.27 Å
Ce ×1 at 0.9013 0.7987 0.8985; neighbours 6 O at 2.16–2.25 Å
Ce ×1 at 0.9011 0.2992 0.3984; neighbours 6 O at 2.18–2.26 Å
Ce ×1 at 0.2991 0.1007 0.8015; neighbours 6 O at 2.16–2.23 Å
Ce ×1 at 0.4976 0.4984 0.0017; neighbours 6 O at 2.16–2.27 Å
Ce ×1 at 0.6996 0.9020 0.1987; neighbours 6 O at 2.19–2.27 Å
Y ×1 at 0.0992 0.1995 0.1005; neighbours 6 O at 2.24–2.28 Å
Y ×1 at 0.1026 0.7000 0.5992; neighbours 6 O at 2.24–2.28 Å
O ×1 at 0.1623 0.1211 0.4606; neighbours 2 Ce at 2.24 Å, 4 Ba at 2.74–3.44 Å
O ×1 at 0.3682 0.5194 0.6613; neighbours 1 Ce at 2.16 Å, 1 Y at 2.27 Å, 4 Ba at 2.78–3.42 Å
O ×1 at 0.5637 0.9228 0.8590; neighbours 2 Ce at 2.23 Å, 4 Ba at 2.83–3.46 Å
O ×1 at 0.7609 0.3280 0.0574; neighbours 1 Ce at 2.17 Å, 1 Y at 2.26 Å, 4 Ba at 2.76–3.38 Å
O ×1 at 0.9615 0.7210 0.2580; neighbours 2 Ce at 2.23 Å, 4 Ba at 2.77–3.44 Å
O ×1 at 0.6388 0.4798 0.3410; neighbours 2 Ce at 2.24 Å, 4 Ba at 2.77–3.47 Å
O ×1 at 0.8336 0.8774 0.5423; neighbours 1 Ce at 2.20 Å, 1 Y at 2.24 Å, 4 Ba at 2.73–3.38 Å
O ×1 at 0.0373 0.2755 0.7410; neighbours 2 Ce at 2.21–2.26 Å, 4 Ba at 2.80–3.45 Å
O ×1 at 0.2370 0.6801 0.9393; neighbours 2 Ce at 2.21–2.26 Å, 4 Ba at 2.82–3.45 Å
O ×1 at 0.4380 0.0756 0.1398; neighbours 1 Ce at 2.20 Å, 1 Y at 2.24 Å, 4 Ba at 2.72–3.41 Å
O ×1 at 0.6379 0.9769 0.3411; neighbours 2 Ce at 2.23 Å, 4 Ba at 2.78–3.41 Å
O ×1 at 0.8371 0.3776 0.5414; neighbours 2 Ce at 2.22–2.26 Å, 4 Ba at 2.78–3.43 Å
O ×1 at 0.0339 0.7768 0.7440; neighbours 1 Ce at 2.16 Å, 1 Y at 2.27 Å, 4 Ba at 2.79–3.40 Å
O ×1 at 0.2368 0.1766 0.9377; neighbours 1 Ce at 2.16 Å, 1 Y at 2.28 Å, 4 Ba at 2.78–3.39 Å
O ×1 at 0.4356 0.5795 0.1398; neighbours 2 Ce at 2.22–2.26 Å, 4 Ba at 2.78–3.44 Å
O ×1 at 0.9614 0.2241 0.2602; neighbours 1 Ce at 2.18 Å, 1 Y at 2.24 Å, 4 Ba at 2.78–3.41 Å
O ×1 at 0.1639 0.6224 0.4579; neighbours 1 Ce at 2.19 Å, 1 Y at 2.24 Å, 4 Ba at 2.76–3.42 Å
O ×1 at 0.3617 0.0229 0.6623; neighbours 2 Ce at 2.21–2.27 Å, 4 Ba at 2.78–3.45 Å
O ×1 at 0.5639 0.4220 0.8590; neighbours 2 Ce at 2.23 Å, 4 Ba at 2.79–3.42 Å
O ×1 at 0.7659 0.8206 0.0564; neighbours 2 Ce at 2.21–2.27 Å, 4 Ba at 2.79–3.42 Å
O ×1 at 0.1709 0.4148 0.3340; neighbours 2 Ce at 2.24 Å, 4 Ba at 2.67–3.62 Å
O ×1 at 0.3693 0.8177 0.5376; neighbours 1 Ce at 2.20 Å, 1 Y at 2.24 Å, 4 Ba at 2.66–3.51 Å
O ×1 at 0.5631 0.2166 0.7347; neighbours 2 Ce at 2.22–2.27 Å, 4 Ba at 2.72–3.56 Å
O ×1 at 0.7643 0.6198 0.9327; neighbours 2 Ce at 2.20–2.27 Å, 4 Ba at 2.68–3.60 Å
O ×1 at 0.9580 0.0184 0.1310; neighbours 1 Ce at 2.19 Å, 1 Y at 2.25 Å, 4 Ba at 2.63–3.52 Å
O ×1 at 0.6342 0.1828 0.4691; neighbours 2 Ce at 2.24 Å, 4 Ba at 2.66–3.58 Å
O ×1 at 0.8370 0.5763 0.6690; neighbours 1 Ce at 2.16 Å, 1 Y at 2.28 Å, 4 Ba at 2.66–3.53 Å
O ×1 at 0.0362 0.9825 0.8660; neighbours 2 Ce at 2.22–2.25 Å, 4 Ba at 2.72–3.60 Å
O ×1 at 0.2378 0.3859 0.0629; neighbours 1 Ce at 2.16 Å, 1 Y at 2.28 Å, 4 Ba at 2.67–3.51 Å
O ×1 at 0.4299 0.7851 0.2638; neighbours 2 Ce at 2.24 Å, 4 Ba at 2.66–3.60 Å
Volume 417.8 Å³ per formula unit, formation energy −1961 kcal/mol

### LiTiSi3O8
Space group P-1 (No. 2), 26 atoms in the conventional cell
Cell: a = 6.996 Å, b = 7.146 Å, c = 7.291 Å, α = 61.22 °, β = 63.65 °, γ = 78.41 °
Li ×2 at 0.8297 0.6224 0.2252; neighbours 4 O at 1.98–2.17 Å
Ti ×2 at 0.1438 0.9453 0.7952; neighbours 6 O at 1.95–2.25 Å
Si ×2 at 0.7340 0.7599 0.8085; neighbours 4 O at 1.59–1.65 Å
Si ×2 at 0.6035 0.2023 0.5288; neighbours 4 O at 1.59–1.67 Å
Si ×2 at 0.7286 0.3392 0.7925; neighbours 4 O at 1.60–1.64 Å
O ×2 at 0.9044 0.7723 0.8909; neighbours 1 Si at 1.59 Å, 1 Ti at 1.95 Å, 1 Li at 1.99 Å
O ×2 at 0.7143 0.3568 0.5664; neighbours 2 Si at 1.64 Å, 1 Li at 2.17 Å
O ×2 at 0.5008 0.7442 0.0040; neighbours 2 Si at 1.60 Å
O ×2 at 0.3562 0.1570 0.6933; neighbours 1 Si at 1.60 Å, 1 Ti at 1.97 Å, 1 Li at 1.98 Å
O ×2 at 0.9140 0.1829 0.8595; neighbours 1 Si at 1.62 Å, 2 Ti at 2.09–2.17 Å, 1 Li at 2.17 Å
O ×2 at 0.7445 0.9780 0.5749; neighbours 2 Si at 1.65–1.67 Å, 1 Ti at 2.25 Å
O ×2 at 0.7901 0.5736 0.7294; neighbours 2 Si at 1.60 Å
O ×2 at 0.6663 0.2917 0.2630; neighbours 1 Si at 1.59 Å, 1 Ti at 2.02 Å
Volume 143.1 Å³ per formula unit, formation energy −917 kcal/mol

### Nd4PClO8
Space group Pmn2_1 (No. 31), 28 atoms in the conventional cell
Cell: a = 12.916 Å, b = 5.680 Å, c = 5.783 Å
Nd ×4 at 0.8402 0.5111 0.4347; neighbours 6 O at 2.29–2.57 Å, 1 Cl at 3.11 Å
Nd ×4 at 0.6665 0.0056 0.4648; neighbours 7 O at 2.32–3.15 Å, 2 Cl at 3.41–3.77 Å
P ×2 at 0.0000 0.0228 0.4966; neighbours 4 O at 1.53–1.55 Å
Cl ×2 at 0.5000 0.5459 0.5357; neighbours 6 Nd at 3.11–3.77 Å
O ×4 at 0.7459 0.2588 0.2024; neighbours 4 Nd at 2.31–2.33 Å
O ×4 at 0.7327 0.7455 0.1939; neighbours 4 Nd at 2.29–2.38 Å
O ×2 at 0.0000 0.2925 0.5160; neighbours 1 P at 1.54 Å, 2 Nd at 2.45 Å
O ×4 at 0.0958 0.9346 0.3662; neighbours 1 P at 1.53 Å, 3 Nd at 2.52–3.15 Å
O ×2 at 0.0000 0.9206 0.7448; neighbours 1 P at 1.55 Å, 2 Nd at 2.53 Å
Volume 212.1 Å³ per formula unit, formation energy −1135 kcal/mol

### CuPO5
Space group P2_1 (No. 4), 28 atoms in the conventional cell
Cell: a = 5.439 Å, b = 8.278 Å, c = 7.744 Å, β = 97.63 °
Cu ×2 at 0.8756 0.5200 0.9350; neighbours 4 O at 1.86–2.10 Å
Cu ×2 at 0.4894 0.5037 0.5755; neighbours 5 O at 1.89–2.46 Å
P ×2 at 0.7496 0.2041 0.7512; neighbours 4 O at 1.48–1.71 Å
P ×2 at 0.3070 0.7982 0.7524; neighbours 4 O at 1.48–1.74 Å
O ×2 at 0.6089 0.1241 0.2282; neighbours 1 P at 1.51 Å, 1 Cu at 1.95 Å
O ×2 at 0.2351 0.8897 0.2651; neighbours 1 P at 1.54 Å, 2 Cu at 1.92–2.04 Å
O ×2 at 0.7489 0.1208 0.5814; neighbours 1 P at 1.48 Å, 1 Cu at 1.92 Å
O ×2 at 0.2881 0.8808 0.9210; neighbours 1 P at 1.49 Å, 1 Cu at 1.90 Å
O ×2 at 0.0865 0.6372 0.0980; neighbours 1 P at 1.48 Å, 1 Cu at 1.86 Å
O ×2 at 0.5891 0.3959 0.3804; neighbours 1 P at 1.48 Å, 1 Cu at 1.89 Å
O ×2 at 0.2992 0.2678 0.6984; neighbours 1 O at 1.33 Å, 1 Cu at 2.46 Å
O ×2 at 0.8596 0.6868 0.7290; neighbours 1 O at 1.31 Å, 1 Cu at 2.10 Å
O ×2 at 0.9993 0.2858 0.3451; neighbours 1 O at 1.31 Å, 1 P at 1.74 Å
O ×2 at 0.5413 0.6851 0.1906; neighbours 1 O at 1.33 Å, 1 P at 1.71 Å
Volume 86.4 Å³ per formula unit, formation energy −200 kcal/mol

### Ti2CoIn
Space group F-43m (No. 216), 16 atoms in the conventional cell
Cell: a = 6.324 Å
Ti ×4 at 0.5000 0.5000 0.0000; neighbours 4 In at 2.74 Å, 4 Ti at 2.74 Å, 6 Co at 3.16 Å
Ti ×4 at 0.2500 0.7500 0.7500; neighbours 4 Ti at 2.74 Å, 4 Co at 2.74 Å, 6 In at 3.16 Å
In ×4 at 0.7500 0.7500 0.7500; neighbours 10 Ti at 2.74–3.16 Å, 4 Co at 2.74 Å
Co ×4 at 0.5000 0.5000 0.5000; neighbours 10 Ti at 2.74–3.16 Å, 4 In at 2.74 Å
Volume 63.2 Å³ per formula unit, formation energy −11 kcal/mol
Same arrangement of atoms: Li2RhAl, Na2LiTa, Mn2CoIn, Ti2MnGa